Crystal structures (computed, ±5 kJ/mol per atom)

### Cu2HgGeS4
Space group I-42m (No. 121), 16 atoms in the conventional cell
Cell: a = 5.471 Å, c = 10.503 Å
Cu ×4; neighbours 4 S at 2.30 Å
Hg ×2; neighbours 4 S at 2.54 Å
Ge ×2; neighbours 4 S at 2.23 Å
S ×8; neighbours 1 Ge at 2.23 Å, 2 Cu at 2.30 Å, 1 Hg at 2.54 Å
Volume 157.2 Å³ per formula unit, formation energy -332 kJ/mol

### Ho3Cu4Ge4
Space group Immm (No. 71), 22 atoms in the conventional cell
Cell: a = 4.154 Å, b = 6.586 Å, c = 13.750 Å
Ho ×4; neighbours 8 Ge at 2.96–3.50 Å, 6 Cu at 2.96–3.03 Å, 5 Ho at 3.58–4.15 Å
Ho ×2; neighbours 6 Ge at 2.91–2.98 Å, 8 Cu at 3.36 Å, 6 Ho at 3.75–4.15 Å
Cu ×8; neighbours 4 Ge at 2.45–2.58 Å, 3 Cu at 2.50–3.14 Å, 5 Ho at 2.96–3.36 Å
Ge ×4; neighbours 6 Cu at 2.51–2.58 Å, 5 Ho at 2.96–3.50 Å
Ge ×4; neighbours 2 Cu at 2.45 Å, 1 Ge at 2.52 Å, 6 Ho at 2.91–3.02 Å
Volume 188.1 Å³ per formula unit, formation energy -770 kJ/mol

### HoCuGe
Space group P6_3/mmc (No. 194), 6 atoms in the conventional cell
Cell: a = 4.193 Å, c = 7.300 Å
Ho ×2; neighbours 6 Ge at 3.03 Å, 6 Cu at 3.03 Å, 8 Ho at 3.65–4.19 Å
Cu ×2; neighbours 3 Ge at 2.42 Å, 6 Ho at 3.03 Å
Ge ×2; neighbours 3 Cu at 2.42 Å, 6 Ho at 3.03 Å
Volume 55.6 Å³ per formula unit, formation energy -226 kJ/mol